## Crystal structure (calculated, ±0.03 eV per atom)

### CuFe2V3O12
Space group P-1 (No. 2), 36 atoms in the conventional cell
Cell: a = 6.537 Å, b = 8.084 Å, c = 9.782 Å, α = 106.19 °, β = 103.38 °, γ = 102.41 °
V ×2 at 0.2292 0.1675 0.7584; neighbours 4 O at 1.66–1.82 Å
V ×2 at 0.4102 0.2317 0.3823; neighbours 4 O at 1.65–1.78 Å
V ×2 at 0.8753 0.3820 0.1617; neighbours 4 O at 1.58–1.79 Å
Fe ×2 at 0.9540 0.2952 0.4863; neighbours 6 O at 1.81–2.22 Å
Fe ×2 at 0.6305 0.5657 0.9029; neighbours 6 O at 1.93–2.13 Å
Cu ×2 at 0.7504 0.2414 0.7317; neighbours 5 O at 1.89–2.29 Å
O ×2 at 0.8199 0.0505 0.3335; neighbours 1 V at 1.66 Å, 1 Fe at 1.98 Å
O ×2 at 0.2162 0.2030 0.9332; neighbours 1 V at 1.68 Å, 1 Fe at 1.96 Å
O ×2 at 0.0091 0.2407 0.6644; neighbours 1 V at 1.82 Å, 1 Fe at 1.89 Å, 1 Cu at 1.95 Å
O ×2 at 0.3273 0.0096 0.3029; neighbours 1 V at 1.65 Å, 1 Cu at 1.89 Å
O ×2 at 0.4881 0.2881 0.7664; neighbours 1 V at 1.73 Å, 1 Cu at 1.92 Å, 1 Fe at 2.13 Å
O ×2 at 0.6798 0.2946 0.5100; neighbours 1 V at 1.78 Å, 1 Fe at 1.86 Å, 1 Cu at 2.29 Å
O ×2 at 0.8331 0.1748 0.0737; neighbours 1 V at 1.58 Å
O ×2 at 0.8786 0.4966 0.8542; neighbours 1 V at 1.76 Å, 1 Fe at 1.94 Å, 1 Cu at 1.95 Å
O ×2 at 0.2290 0.2968 0.4795; neighbours 1 V at 1.76 Å, 1 Fe at 1.81 Å
O ×2 at 0.9142 0.4211 0.3565; neighbours 1 V at 1.79 Å, 2 Fe at 1.84–2.22 Å
O ×2 at 0.3399 0.5442 0.9265; neighbours 1 V at 1.78 Å, 2 Fe at 1.94–2.09 Å
O ×2 at 0.4202 0.3299 0.2521; neighbours 1 V at 1.68 Å, 1 Fe at 1.93 Å
Volume 230.4 Å³ per formula unit, formation energy -33.66 eV per formula unit

## Crystal structures (±0.05 eV/atom)

CaZr4P6O24
Space group R-3 (No. 148), 105 atoms in the conventional cell
Cell: a = 8.797 Å, c = 22.582 Å
Ca ×3 at 0.6667 0.3333 0.8333; neighbours 6 O at 2.44 Å
Zr ×6 at 0.6667 0.3333 0.9819; neighbours 6 O at 2.01–2.14 Å
Zr ×6 at 0.3333 0.6667 0.8060; neighbours 6 O at 2.04–2.09 Å
P ×18 at 0.0401 0.3843 0.9137; neighbours 4 O at 1.52–1.54 Å
O ×18 at 0.9907 0.8025 0.6961; neighbours 1 P at 1.53 Å, 1 Zr at 2.01 Å
O ×18 at 0.8477 0.3425 0.9166; neighbours 1 P at 1.54 Å, 1 Zr at 2.14 Å, 1 Ca at 2.44 Å
O ×18 at 0.2891 0.4523 0.7576; neighbours 1 P at 1.52 Å, 1 Zr at 2.04 Å
O ×18 at 0.8354 0.0458 0.8063; neighbours 1 P at 1.52 Å, 1 Zr at 2.09 Å
Volume 504.4 Å³ per formula unit, formation energy -3.117 eV/atom

Li2O2
Space group P6_3/mmc (No. 194), 8 atoms in the conventional cell
Cell: a = 3.102 Å, c = 7.575 Å
Li ×2 at 0.0000 0.0000 0.0000; neighbours 6 O at 2.12 Å
Li ×2 at 0.3333 0.6667 0.2500; neighbours 6 O at 1.95 Å
O ×4 at 0.3333 0.6667 0.6492; neighbours 1 O at 1.53 Å, 6 Li at 1.95–2.12 Å
Volume 31.6 Å³ per formula unit, formation energy -1.631 eV/atom

RbWSbO6
Space group Ima2 (No. 46), 36 atoms in the conventional cell
Cell: a = 7.137 Å, b = 10.101 Å, c = 7.446 Å
Rb ×4 at 0.2500 0.8634 0.5442; neighbours 15 O at 2.93–3.70 Å
Sb ×4 at 0.5000 0.0000 0.9940; neighbours 6 O at 1.94–1.97 Å
W ×4 at 0.7500 0.7611 0.2769; neighbours 6 O at 1.77–2.21 Å
O ×4 at 0.7500 0.4240 0.4911; neighbours 2 Sb at 1.94 Å, 2 Rb at 2.93–3.38 Å
O ×4 at 0.7500 0.8189 0.5009; neighbours 2 W at 1.77–2.21 Å, 3 Rb at 3.23–3.61 Å
O ×8 at 0.0626 0.1276 0.1841; neighbours 1 W at 1.88 Å, 1 Sb at 1.97 Å, 2 Rb at 3.43–3.49 Å
O ×8 at 0.4370 0.1293 0.8064; neighbours 1 W at 1.90 Å, 1 Sb at 1.96 Å, 3 Rb at 2.97–3.70 Å
Volume 134.2 Å³ per formula unit, formation energy -2.073 eV/atom

Li4Mn3NbP4O16
Space group Pm (No. 6), 28 atoms in the conventional cell
Cell: a = 4.705 Å, b = 6.094 Å, c = 10.507 Å, β = 90.27 °
Li ×2 at 0.9933 0.2472 0.0070; neighbours 6 O at 2.08–2.22 Å
Li ×2 at 0.5024 0.7463 0.4982; neighbours 6 O at 2.07–2.26 Å
Mn ×1 at 0.9712 0.0000 0.2790; neighbours 6 O at 2.13–2.27 Å
Mn ×1 at 0.5272 0.0000 0.7792; neighbours 6 O at 2.13–2.27 Å
Mn ×1 at 0.4671 0.5000 0.2198; neighbours 6 O at 2.13–2.26 Å
Nb ×1 at 0.0220 0.5000 0.7262; neighbours 6 O at 2.23–2.28 Å
P ×1 at 0.9112 0.5000 0.4051; neighbours 4 O at 1.52–1.55 Å
P ×1 at 0.5846 0.5000 0.9150; neighbours 4 O at 1.52–1.56 Å
P ×1 at 0.4075 0.0000 0.0898; neighbours 4 O at 1.52–1.55 Å
P ×1 at 0.0994 0.0000 0.5862; neighbours 4 O at 1.52–1.55 Å
O ×1 at 0.7891 0.5000 0.5406; neighbours 1 P at 1.54 Å, 2 Li at 2.07 Å, 1 Nb at 2.23 Å
O ×2 at 0.7775 0.2992 0.3366; neighbours 1 P at 1.55 Å, 2 Mn at 2.13–2.26 Å, 1 Li at 2.16 Å
O ×1 at 0.7775 0.0000 0.5953; neighbours 1 P at 1.52 Å, 2 Li at 2.26 Å, 1 Mn at 2.27 Å
O ×1 at 0.7308 0.0000 0.0945; neighbours 1 P at 1.52 Å, 2 Li at 2.16 Å, 1 Mn at 2.24 Å
O ×2 at 0.7144 0.2976 0.8453; neighbours 1 P at 1.56 Å, 1 Mn at 2.13 Å, 1 Li at 2.16 Å, 1 Nb at 2.28 Å
O ×1 at 0.7133 0.5000 0.0492; neighbours 1 P at 1.53 Å, 2 Li at 2.08 Å, 1 Mn at 2.14 Å
O ×1 at 0.2847 0.0000 0.9539; neighbours 1 P at 1.54 Å, 2 Li at 2.11 Å, 1 Mn at 2.17 Å
O ×2 at 0.2753 0.7995 0.1589; neighbours 1 P at 1.55 Å, 1 Li at 2.09 Å, 2 Mn at 2.13–2.27 Å
O ×1 at 0.2616 0.5000 0.9152; neighbours 1 P at 1.52 Å, 2 Li at 2.22 Å, 1 Nb at 2.28 Å
O ×1 at 0.2339 0.5000 0.4015; neighbours 1 P at 1.52 Å, 2 Li at 2.21 Å, 1 Mn at 2.21 Å
O ×2 at 0.2389 0.8002 0.6539; neighbours 1 P at 1.55 Å, 1 Li at 2.08 Å, 1 Nb at 2.23 Å, 1 Mn at 2.24 Å
O ×1 at 0.2150 0.0000 0.4498; neighbours 1 P at 1.53 Å, 2 Li at 2.11 Å, 1 Mn at 2.13 Å
Volume 301.3 Å³ per formula unit, formation energy -2.492 eV/atom

Cu3La4TeO12
Space group Im-3m (No. 229), 40 atoms in the conventional cell
Cell: a = 7.861 Å
La ×8 at 0.2500 0.7500 0.2500; neighbours 12 O at 2.78 Å
Cu ×6 at 0.0000 0.5000 0.0000; neighbours 6 O at 1.97–2.07 Å
Te ×2 at 0.5000 0.5000 0.5000; neighbours 6 O at 1.86 Å
O ×12 at 0.5000 0.0000 0.2500; neighbours 2 Cu at 1.97 Å, 4 La at 2.78 Å
O ×12 at 0.5000 0.2629 0.5000; neighbours 1 Te at 1.86 Å, 1 Cu at 2.07 Å, 4 La at 2.78 Å
Volume 242.9 Å³ per formula unit, formation energy -2.295 eV/atom

SmNi12B6
Space group Cmc2_1 (No. 36), 76 atoms in the conventional cell
Cell: a = 9.515 Å, b = 7.349 Å, c = 10.966 Å
Sm ×4 at 0.5000 0.8331 0.4984; neighbours 6 B at 3.00–3.26 Å, 18 Ni at 3.03–3.36 Å
Ni ×4 at 0.5000 0.5659 0.9178; neighbours 3 B at 2.10–2.17 Å, 9 Ni at 2.48–2.59 Å, 1 Sm at 3.06 Å
Ni ×4 at 0.5000 0.7796 0.0988; neighbours 3 B at 2.00–2.06 Å, 9 Ni at 2.48–2.61 Å, 1 Sm at 3.05 Å
Ni ×8 at 0.3688 0.6740 0.7346; neighbours 4 B at 1.98–2.08 Å, 8 Ni at 2.46–2.61 Å, 1 Sm at 3.10 Å
Ni ×8 at 0.1321 0.5125 0.7543; neighbours 3 B at 2.03–2.10 Å, 8 Ni at 2.43–2.66 Å, 2 Sm at 3.17–3.35 Å
Ni ×8 at 0.6931 0.4645 0.5679; neighbours 4 B at 2.02–2.09 Å, 7 Ni at 2.46–2.66 Å, 2 Sm at 3.17–3.36 Å
Ni ×8 at 0.3172 0.8135 0.9372; neighbours 4 B at 2.02–2.10 Å, 7 Ni at 2.47–2.53 Å, 2 Sm at 3.20–3.27 Å
Ni ×8 at 0.6317 0.3422 0.7760; neighbours 3 B at 2.06–2.14 Å, 9 Ni at 2.43–2.61 Å, 1 Sm at 3.03 Å
B ×4 at 0.5000 0.8361 0.8380; neighbours 7 Ni at 2.03–2.17 Å, 1 Sm at 3.00 Å
B ×4 at 0.5000 0.4877 0.6565; neighbours 7 Ni at 2.04–2.11 Å, 1 Sm at 3.07 Å
B ×8 at 0.2837 0.5422 0.8851; neighbours 7 Ni at 2.02–2.10 Å, 1 Sm at 3.11 Å
B ×8 at 0.2071 0.6939 0.6218; neighbours 7 Ni at 1.98–2.14 Å, 1 Sm at 3.26 Å
Volume 191.7 Å³ per formula unit, formation energy -0.372 eV/atom

Sr2YRuO6
Space group P2_1/c (No. 14), 20 atoms in the conventional cell
Cell: a = 5.738 Å, b = 5.776 Å, c = 9.924 Å, β = 124.99 °
Sr ×4 at 0.7423 0.5334 0.2494; neighbours 10 O at 2.52–3.25 Å
Y ×2 at 0.0000 0.0000 0.5000; neighbours 6 O at 2.21 Å
Ru ×2 at 0.5000 0.0000 0.0000; neighbours 6 O at 1.95 Å
O ×4 at 0.8047 0.5171 0.7334; neighbours 1 Ru at 1.95 Å, 1 Y at 2.21 Å, 4 Sr at 2.52–3.25 Å
O ×4 at 0.6577 0.7706 0.4614; neighbours 1 Ru at 1.95 Å, 1 Y at 2.21 Å, 3 Sr at 2.54–2.85 Å
O ×4 at 0.7321 0.1991 0.9631; neighbours 1 Ru at 1.95 Å, 1 Y at 2.21 Å, 3 Sr at 2.54–2.88 Å
Volume 134.7 Å³ per formula unit, formation energy -2.719 eV/atom

Na6Ca4Hf4Si3S9O48
Space group P1 (No. 1), 222 atoms in the conventional cell
Cell: a = 8.890 Å, b = 15.514 Å, c = 22.985 Å, α = 88.69 °, β = 89.82 °, γ = 89.70 °
Na: neighbours 4 to 7 O at 2.23–3.01 Å
Ca: neighbours 6 to 7 O at 2.12–3.11 Å
Hf: neighbours 6 O at 1.89–2.28 Å
Si: neighbours 4 O at 1.58–1.69 Å
S: neighbours 4 O at 1.44–1.52 Å
O: neighbours 0 to 1 S at 1.44–1.52 Å, 0 to 2 Ca at 2.12–3.11 Å, 0 to 1 Hf at 1.89–2.28 Å, 0 to 2 Na at 2.23–3.01 Å, 0 to 1 Si at 1.58–1.69 Å
Volume 1056.4 Å³ per formula unit, formation energy -2.502 eV/atom